## Crystal structures (computed, from a machine-learned potential, ±1.2 kcal/mol per atom)

### Co3Ti3Sb2O16
Space group Cm (No. 8), 48 atoms in the conventional cell
Cell: a = 9.899 Å, b = 5.771 Å, c = 9.120 Å, β = 91.74 °
Ti ×4 at 0.9214 0.2524 0.2144
Ti ×2 at 0.3463 0.5000 0.7184
Co ×2 at 0.6738 0.5000 0.2088
Co ×4 at 0.0871 0.2588 0.7097
Sb ×2 at 0.8234 0.5000 0.4924
Sb ×2 at 0.1624 0.5000 0.9853
O ×4 at 0.9130 0.2484 0.6009
O ×2 at 0.9796 0.5000 0.3471
O ×2 at 0.8371 0.5000 0.1025
O ×2 at 0.5076 0.5000 0.3117
O ×2 at 0.5110 0.5000 0.8136
O ×4 at 0.7567 0.2801 0.3364
O ×2 at 0.3283 0.5000 0.1046
O ×2 at 0.6578 0.5000 0.5996
O ×4 at 0.2393 0.2775 0.8380
O ×2 at 0.1564 0.5000 0.6090
O ×4 at 0.0817 0.2518 0.0987
O ×2 at 0.0170 0.5000 0.8260
Volume 260.4 Å³ per formula unit, formation energy -1097 kcal/mol

### Tm2AgAu
Space group Fm-3m (No. 225), 16 atoms in the conventional cell
Cell: a = 7.048 Å
Tm ×8 at 0.7500 0.2500 0.2500
Ag ×4 at 0.0000 0.0000 0.0000
Au ×4 at 0.0000 0.5000 0.0000
Volume 87.5 Å³ per formula unit, formation energy -55 kcal/mol
Same arrangement of atoms: LiHo2Pt, Sc2HgTl, LiMg2Si, MgGd2In

### MoSe2
Space group P-6m2 (No. 187), 9 atoms in the conventional cell
Cell: a = 3.275 Å, c = 28.274 Å
Mo ×1 at 0.0000 0.0000 0.0000
Mo ×2 at 0.6667 0.3333 0.7720
Se ×2 at 0.6667 0.3333 0.0589
Se ×2 at 0.0000 0.0000 0.8309
Se ×2 at 0.0000 0.0000 0.2869
Volume 87.5 Å³ per formula unit, formation energy -51 kcal/mol

### Y2Zr2O7
Space group P2_1 (No. 4), 44 atoms in the conventional cell
Cell: a = 7.759 Å, b = 5.475 Å, c = 13.594 Å, β = 98.45 °
Y ×2 at 0.6378 0.8287 0.5600
Y ×2 at 0.7387 0.2756 0.9278
Y ×2 at 0.7864 0.7434 0.1332
Y ×2 at 0.8607 0.2645 0.3957
Zr ×2 at 0.5741 0.7664 0.3198
Zr ×2 at 0.5267 0.2615 0.1191
Zr ×2 at 0.9108 0.2778 0.6728
Zr ×2 at 0.9676 0.7631 0.8732
O ×2 at 0.5773 0.0529 0.4158
O ×2 at 0.4954 0.9198 0.1745
O ×2 at 0.6702 0.1348 0.6758
O ×2 at 0.7226 0.8806 0.8843
O ×2 at 0.6530 0.5462 0.4349
O ×2 at 0.5721 0.5513 0.0219
O ×2 at 0.6381 0.4647 0.2304
O ×2 at 0.8656 0.6120 0.6248
O ×2 at 0.9167 0.4133 0.8268
O ×2 at 0.7717 0.1371 0.0856
O ×2 at 0.8228 0.9026 0.2973
O ×2 at 0.9224 0.0770 0.5475
O ×2 at 0.0569 0.0468 0.9761
O ×2 at 0.0263 0.9725 0.7649
Volume 142.8 Å³ per formula unit, formation energy -975 kcal/mol

### Nb4Fe3Si5
Space group Amm2 (No. 38), 24 atoms in the conventional cell
Cell: a = 7.620 Å, b = 4.928 Å, c = 8.428 Å
Nb ×4 at 0.6858 0.5000 0.1681
Nb ×4 at 0.8185 0.5000 0.8343
Fe ×4 at 0.7548 0.5000 0.4973
Fe ×2 at 0.5000 0.5000 0.6713
Si ×4 at 0.5000 0.7480 0.9164
Si ×2 at 0.0000 0.5000 0.3299
Si ×4 at 0.0000 0.2521 0.0834
Volume 158.2 Å³ per formula unit, formation energy -145 kcal/mol

### Li3InO3
Space group P-31c (No. 163), 28 atoms in the conventional cell
Cell: a = 5.589 Å, c = 10.217 Å
Li ×12 at 0.6287 0.9453 0.9305
In ×2 at 0.6667 0.3333 0.7500
In ×2 at 0.0000 0.0000 0.7500
O ×12 at 0.7035 0.0409 0.6231
Volume 69.1 Å³ per formula unit, formation energy -327 kcal/mol
Same arrangement of atoms: Li3GdO3, Li3CrO3, Li3LaO3

### LiMn2Fe3O8
Space group C2 (No. 5), 28 atoms in the conventional cell
Cell: a = 8.192 Å, b = 8.195 Å, c = 5.930 Å, β = 133.19 °
Li ×2 at 0.0000 0.6286 0.0000
Mn ×4 at 0.7552 0.4970 0.2567
Fe ×4 at 0.9965 0.2542 0.2531
Fe ×2 at 0.0000 0.8700 0.5000
O ×4 at 0.0198 0.4911 0.7519
O ×4 at 0.7712 0.2646 0.2827
O ×4 at 0.7652 0.2384 0.7722
O ×4 at 0.5161 0.5054 0.2573
Volume 145.1 Å³ per formula unit, formation energy -610 kcal/mol

### Li2Cr2O7
Space group P2_1/c (No. 14), 44 atoms in the conventional cell
Cell: a = 5.860 Å, b = 7.186 Å, c = 13.576 Å, β = 107.59 °
Li ×4 at 0.7425 0.6216 0.0756
Li ×4 at 0.2711 0.3274 0.1987
Cr ×4 at 0.2727 0.8497 0.1007
Cr ×4 at 0.7082 0.2170 0.1187
O ×4 at 0.7325 0.0614 0.0221
O ×4 at 0.0572 0.7009 0.0769
O ×4 at 0.4494 0.3270 0.0830
O ×4 at 0.2308 0.0191 0.1701
O ×4 at 0.5357 0.7495 0.1513
O ×4 at 0.9197 0.3722 0.1360
O ×4 at 0.7394 0.0959 0.2202
Volume 136.2 Å³ per formula unit, formation energy -467 kcal/mol